Crystal structures (computed, machine-learned potential, ±5 kJ/mol per atom)

Mg14LaGa
Space group P-6m2 (No. 187), 16 atoms in the conventional cell
Cell: a = 6.510 Å, c = 10.273 Å
La ×1 at 0.6667 0.3333 0.0000; neighbours 12 Mg at 3.26–3.28 Å
Mg ×3 at 0.6835 0.8418 0.0000; neighbours 10 Mg at 3.09–3.42 Å, 2 La at 3.26 Å
Mg ×3 at 0.6580 0.8290 0.5000; neighbours 10 Mg at 3.09–3.34 Å, 2 Ga at 3.26 Å
Mg ×6 at 0.8322 0.1678 0.2630; neighbours 1 Ga at 3.07 Å, 10 Mg at 3.09–3.28 Å, 1 La at 3.28 Å
Mg ×2 at 0.3333 0.6667 0.2377; neighbours 12 Mg at 3.14–3.27 Å
Ga ×1 at 0.6667 0.3333 0.5000; neighbours 12 Mg at 3.07–3.26 Å
Volume 377.0 Å³ per formula unit, formation energy -7 kJ/mol

Li3MnF7
Space group R3m (No. 160), 33 atoms in the conventional cell
Cell: a = 5.967 Å, c = 13.123 Å
Li ×9 at 0.4929 0.9858 0.8848; neighbours 4 F at 1.72–1.91 Å
Mn ×3 at 0.6667 0.3333 0.3311; neighbours 6 F at 1.77–1.86 Å
F ×9 at 0.4746 0.9493 0.7402; neighbours 1 Mn at 1.77 Å, 1 Li at 1.91 Å
F ×3 at 0.6667 0.3333 0.5882; neighbours 3 Li at 1.72 Å
F ×9 at 0.8531 0.7061 0.9163; neighbours 1 Mn at 1.86 Å, 2 Li at 1.91 Å
Volume 134.9 Å³ per formula unit, formation energy -2989 kJ/mol

Li3Ag3Ge2
Space group Pmmm (No. 47), 8 atoms in the conventional cell
Cell: a = 4.198 Å, b = 4.239 Å, c = 7.044 Å
Li ×2 at 0.0000 0.0000 0.2464; neighbours 6 Ag at 2.72–2.76 Å, 2 Li at 2.77 Å, 4 Ge at 2.98 Å
Li ×1 at 0.0000 0.5000 0.5000; neighbours 4 Ge at 2.75 Å, 4 Li at 2.77 Å, 4 Ag at 2.98 Å
Ag ×1 at 0.0000 0.5000 0.0000; neighbours 4 Ge at 2.73 Å, 4 Li at 2.74 Å, 4 Ag at 2.98 Å
Ag ×1 at 0.5000 0.0000 0.5000; neighbours 8 Li at 2.76–2.98 Å, 4 Ge at 2.76 Å, 2 Ag at 3.52 Å
Ag ×1 at 0.5000 0.0000 0.0000; neighbours 4 Li at 2.72 Å, 4 Ge at 2.75 Å, 6 Ag at 2.98–3.52 Å
Ge ×2 at 0.5000 0.5000 0.2489; neighbours 6 Ag at 2.73–2.76 Å, 6 Li at 2.75–2.98 Å
Volume 125.3 Å³ per formula unit, formation energy -98 kJ/mol